## Relaxed crystal structures (calculated, ±0.03 eV per atom)

BaCrInWO6
Space group F-43m (No. 216), 40 atoms in the conventional cell
Cell: a = 7.915 Å
Ba ×4 at 0.0000 0.0000 0.0000; neighbours 12 O at 2.80 Å
Cr ×4 at 0.2500 0.7500 0.2500; neighbours 6 O at 2.02 Å
In ×4 at 0.5000 0.0000 0.0000; neighbours 12 O at 2.80 Å
W ×4 at 0.2500 0.7500 0.7500; neighbours 6 O at 1.93 Å
O ×24 at 0.4943 0.2500 0.2500; neighbours 1 W at 1.93 Å, 1 Cr at 2.02 Å, 2 Ba at 2.80 Å, 2 In at 2.80 Å
Volume 124.0 Å³ per formula unit, formation energy −22.75 eV per formula unit
Same arrangement of atoms: BaEuCrBiO6, KCaPrWO6, PrEuFeNbO6, SrCaCeFeO6

Na3MgBiO4
Space group P1 (No. 1), 9 atoms in the conventional cell
Cell: a = 3.492 Å, b = 5.991 Å, c = 6.473 Å, α = 89.68 °, β = 89.99 °, γ = 80.62 °
Na ×1 at 0.1964 0.5320 0.5242; neighbours 5 O at 2.28–2.99 Å
Na ×1 at 0.9545 0.4284 0.1052; neighbours 3 O at 2.25–2.28 Å
Na ×1 at 0.3931 0.8401 0.8894; neighbours 5 O at 2.32–2.62 Å
Mg ×1 at 0.8157 0.1959 0.7163; neighbours 4 O at 1.96–2.05 Å
Bi ×1 at 0.5595 0.9835 0.3518; neighbours 4 O at 2.07–2.90 Å
O ×1 at 0.8571 0.8697 0.6283; neighbours 1 Mg at 2.02 Å, 1 Bi at 2.12 Å, 3 Na at 2.28–2.51 Å
O ×1 at 0.9410 0.8034 0.1457; neighbours 2 Bi at 2.07–2.90 Å, 4 Na at 2.26–2.99 Å
O ×1 at 0.7606 0.2980 0.4139; neighbours 1 Mg at 2.05 Å, 1 Bi at 2.16 Å, 3 Na at 2.28–2.34 Å
O ×1 at 0.2928 0.2782 0.8293; neighbours 2 Mg at 1.96 Å, 3 Na at 2.25–2.62 Å
Volume 133.6 Å³ per formula unit, formation energy −15.59 eV per formula unit

FeN2Br2
Space group Pbam (No. 55), 10 atoms in the conventional cell
Cell: a = 4.169 Å, b = 11.057 Å, c = 3.493 Å
Fe ×2 at 0.0000 0.0000 0.0000; neighbours 2 N at 1.72 Å, 4 Br at 2.45 Å
Br ×4 at 0.7334 0.8816 0.5000; neighbours 2 Fe at 2.45 Å
N ×4 at 0.7290 0.1170 0.0000; neighbours 1 Fe at 1.72 Å
Volume 80.5 Å³ per formula unit, formation energy 6.42 eV per formula unit

Na4Al3Si3NO14
Space group P1 (No. 1), 50 atoms in the conventional cell
Cell: a = 8.981 Å, b = 9.018 Å, c = 9.322 Å, α = 89.25 °, β = 88.43 °, γ = 89.46 °
Na ×1 at 0.1803 0.1973 0.7959; neighbours 6 O at 2.40–3.04 Å
Na ×1 at 0.2030 0.7953 0.1983; neighbours 7 O at 2.38–2.99 Å
Na ×1 at 0.2193 0.7771 0.7826; neighbours 4 O at 2.25–2.94 Å
Na ×1 at 0.2550 0.2323 0.2353; neighbours 5 O at 2.24–2.84 Å
Na ×1 at 0.7662 0.2360 0.7266; neighbours 6 O at 2.28–3.03 Å
Na ×1 at 0.7563 0.7364 0.2397; neighbours 6 O at 2.37–2.80 Å
Na ×1 at 0.8047 0.8107 0.7859; neighbours 6 O at 2.36–2.89 Å
Na ×1 at 0.7935 0.1964 0.2191; neighbours 5 O at 2.31–2.51 Å
Al ×1 at 0.0064 0.5061 0.7400; neighbours 4 O at 1.72–1.74 Å
Al ×1 at 0.0065 0.4946 0.2709; neighbours 4 O at 1.71–1.79 Å
Al ×1 at 0.2636 0.9903 0.4963; neighbours 4 O at 1.73 Å
Al ×1 at 0.5018 0.7473 0.9989; neighbours 4 O at 1.74 Å
Al ×1 at 0.4888 0.2418 0.9786; neighbours 4 O at 1.74 Å
Al ×1 at 0.7532 0.0029 0.4950; neighbours 4 O at 1.72–1.75 Å
Si ×1 at 0.0172 0.2452 0.5033; neighbours 4 O at 1.61–1.62 Å
Si ×1 at 0.0076 0.7541 0.5007; neighbours 4 O at 1.60–1.62 Å
Si ×1 at 0.2411 0.5025 0.0000; neighbours 4 O at 1.61–1.63 Å
Si ×1 at 0.5143 0.0013 0.2413; neighbours 4 O at 1.61–1.63 Å
Si ×1 at 0.4953 0.9899 0.7438; neighbours 4 O at 1.61 Å
Si ×1 at 0.7328 0.4869 0.9571; neighbours 4 O at 1.60–1.68 Å
N ×1 at 0.0319 0.9630 0.8221; neighbours 1 O at 1.26 Å
N ×1 at 0.9833 0.0125 0.1466; neighbours 2 O at 1.25 Å
O ×1 at 0.0541 0.6642 0.6442; neighbours 1 Si at 1.62 Å, 1 Al at 1.72 Å, 2 Na at 2.25–2.89 Å
O ×1 at 0.0659 0.3376 0.3602; neighbours 1 Si at 1.62 Å, 1 Al at 1.72 Å, 1 Na at 2.24 Å
O ×1 at 0.1196 0.0426 0.1336; neighbours 1 N at 1.26 Å, 2 Na at 2.33–2.42 Å
O ×1 at 0.1569 0.1430 0.5460; neighbours 1 Si at 1.61 Å, 1 Al at 1.73 Å, 1 Na at 2.40 Å
O ×1 at 0.1483 0.8495 0.4430; neighbours 1 Si at 1.61 Å, 1 Al at 1.73 Å, 1 Na at 2.38 Å
O ×1 at 0.1467 0.4685 0.8596; neighbours 1 Si at 1.61 Å, 1 Al at 1.73 Å, 2 Na at 2.54–2.94 Å
O ×1 at 0.1383 0.5386 0.1402; neighbours 1 Si at 1.61 Å, 1 Al at 1.72 Å, 1 Na at 2.46 Å
O ×1 at 0.3363 0.6536 0.9703; neighbours 1 Si at 1.63 Å, 1 Al at 1.75 Å, 2 Na at 2.33–2.74 Å
O ×1 at 0.3402 0.3557 0.0327; neighbours 1 Si at 1.62 Å, 1 Al at 1.74 Å, 2 Na at 2.30–3.04 Å
O ×1 at 0.3616 0.9339 0.6465; neighbours 1 Si at 1.61 Å, 1 Al at 1.74 Å, 1 Na at 2.27 Å
O ×1 at 0.3750 0.0393 0.3475; neighbours 1 Si at 1.61 Å, 1 Al at 1.74 Å, 1 Na at 2.29 Å
O ×1 at 0.4344 0.1277 0.8402; neighbours 1 Si at 1.62 Å, 1 Al at 1.74 Å, 1 Na at 2.41 Å
O ×1 at 0.4805 0.8506 0.1552; neighbours 1 Si at 1.62 Å, 1 Al at 1.74 Å, 2 Na at 2.57–2.80 Å
O ×1 at 0.5481 0.8545 0.8480; neighbours 1 Si at 1.62 Å, 1 Al at 1.74 Å, 1 Na at 2.39 Å
O ×1 at 0.5413 0.1416 0.1322; neighbours 1 Si at 1.63 Å, 1 Al at 1.76 Å, 2 Na at 2.48–2.84 Å
O ×1 at 0.6366 0.0395 0.6437; neighbours 1 Si at 1.62 Å, 1 Al at 1.75 Å, 2 Na at 2.28–2.88 Å
O ×1 at 0.6647 0.9766 0.3322; neighbours 1 Si at 1.63 Å, 1 Al at 1.75 Å, 2 Na at 2.47–2.51 Å
O ×1 at 0.6304 0.3533 0.9055; neighbours 1 Si at 1.61 Å, 1 Al at 1.75 Å, 1 Na at 2.30 Å
O ×1 at 0.6490 0.6251 0.0298; neighbours 1 Si at 1.60 Å, 1 Al at 1.74 Å, 1 Na at 2.44 Å
O ×1 at 0.8360 0.5454 0.8256; neighbours 1 Si at 1.60 Å, 1 Al at 1.74 Å, 2 Na at 2.43–3.03 Å
O ×1 at 0.8195 0.4657 0.2180; neighbours 1 O at 1.48 Å, 1 Al at 1.79 Å, 2 Na at 2.44–2.51 Å
O ×1 at 0.8644 0.1590 0.4710; neighbours 1 Si at 1.62 Å, 1 Al at 1.74 Å, 2 Na at 2.47–2.62 Å
O ×1 at 0.8590 0.8494 0.5397; neighbours 1 Si at 1.62 Å, 1 Al at 1.72 Å, 1 Na at 2.36 Å
O ×1 at 0.8444 0.4009 0.0745; neighbours 1 O at 1.48 Å, 1 Si at 1.68 Å, 1 Na at 2.31 Å
O ×1 at 0.9812 0.3492 0.6402; neighbours 1 Si at 1.62 Å, 1 Al at 1.72 Å, 2 Na at 2.31–2.69 Å
O ×1 at 0.9646 0.6449 0.3744; neighbours 1 Si at 1.60 Å, 1 Al at 1.71 Å, 2 Na at 2.41–2.99 Å
O ×1 at 0.9537 0.8775 0.1372; neighbours 1 N at 1.25 Å, 2 Na at 2.37–2.43 Å
O ×1 at 0.9311 0.0609 0.8309; neighbours 1 N at 1.26 Å, 3 Na at 2.37–2.58 Å
Volume 377.3 Å³ per formula unit, formation energy −67.28 eV per formula unit